J7GeN6 in Pbcn (No. 60): J = Ca, Sr and Ba (computed, from a machine-learned potential, ±0.05 eV/atom)

compound,a (Å),b (Å),c (Å),energy of formation (eV/atom)
Ca7GeN6,10.795,6.182,13.090,−0.880
Sr7GeN6,11.492,6.557,13.781,−0.709
Ba7GeN6,12.239,6.891,14.387,−0.600